## Relaxed crystal structures (computed, ±5 kJ/mol per atom)

Rb2ThAs2O8
Space group P2_1/c (No. 14), 52 atoms in the conventional cell
Cell: a = 7.970 Å, b = 11.389 Å, c = 10.034 Å, β = 116.63 °
Rb ×4 at 0.3514 0.6258 0.4509; neighbours 10 O at 2.73–3.47 Å
Rb ×4 at 0.1653 0.6147 0.0451; neighbours 10 O at 2.76–3.65 Å
Th ×4 at 0.7561 0.6391 0.2786; neighbours 8 O at 2.36–2.52 Å
As ×4 at 0.5645 0.6376 0.8518; neighbours 4 O at 1.68 Å
As ×4 at 0.9634 0.6323 0.6352; neighbours 4 O at 1.68 Å
O ×4 at 0.4658 0.5144 0.7582; neighbours 1 As at 1.68 Å, 1 Th at 2.39 Å, 3 Rb at 3.07–3.44 Å
O ×4 at 0.7841 0.6525 0.8699; neighbours 1 As at 1.69 Å, 1 Th at 2.52 Å, 2 Rb at 2.78–3.14 Å
O ×4 at 0.4647 0.7587 0.7500; neighbours 1 As at 1.69 Å, 1 Th at 2.50 Å, 3 Rb at 2.76–3.11 Å
O ×4 at 0.0493 0.6439 0.5097; neighbours 1 As at 1.69 Å, 1 Th at 2.45 Å, 2 Rb at 2.73–2.87 Å
O ×4 at 0.7361 0.6073 0.5169; neighbours 1 As at 1.69 Å, 1 Th at 2.49 Å, 2 Rb at 2.80–2.84 Å
O ×4 at 0.5623 0.6412 0.0186; neighbours 1 As at 1.68 Å, 1 Th at 2.36 Å, 2 Rb at 3.05–3.31 Å
O ×4 at 0.0688 0.5200 0.7530; neighbours 1 As at 1.69 Å, 1 Th at 2.39 Å, 3 Rb at 2.89–3.65 Å
O ×4 at 0.9901 0.7584 0.7297; neighbours 1 As at 1.68 Å, 1 Th at 2.43 Å, 3 Rb at 3.04–3.27 Å
Volume 203.6 Å³ per formula unit, formation energy -3041 kJ/mol

LiLaTi2O6
Space group Pmc2_1 (No. 26), 20 atoms in the conventional cell
Cell: a = 5.417 Å, b = 5.387 Å, c = 7.928 Å
Li ×2 at 0.5000 0.4603 0.4045; neighbours 5 O at 2.08–2.39 Å
La ×2 at 0.0000 0.9907 0.2782; neighbours 12 O at 2.45–3.16 Å
Ti ×2 at 0.0000 0.4972 0.5295; neighbours 6 O at 1.79–2.22 Å
Ti ×2 at 0.5000 0.9781 0.5335; neighbours 6 O at 1.78–2.26 Å
O ×4 at 0.7623 0.7789 0.0288; neighbours 2 Ti at 1.93–1.97 Å, 1 Li at 2.16 Å, 2 La at 2.62–2.67 Å
O ×4 at 0.7513 0.7352 0.4698; neighbours 2 Ti at 1.92–1.95 Å, 1 Li at 2.08 Å, 2 La at 2.45–3.16 Å
O ×2 at 0.0000 0.4453 0.2516; neighbours 2 Ti at 1.79–2.22 Å, 2 La at 2.46–2.95 Å
O ×2 at 0.5000 0.0736 0.2556; neighbours 2 Ti at 1.78–2.26 Å, 1 Li at 2.39 Å, 2 La at 2.75 Å
Volume 115.7 Å³ per formula unit, formation energy -3200 kJ/mol

NaLi2MnCPO7
Space group P1 (No. 1), 52 atoms in the conventional cell
Cell: a = 6.632 Å, b = 8.594 Å, c = 9.987 Å, α = 92.14 °, β = 90.48 °, γ = 92.71 °
Na ×1 at 0.2054 0.9233 0.8670; neighbours 6 O at 2.20–2.96 Å
Na ×1 at 0.9943 0.7559 0.6181; neighbours 6 O at 2.30–2.41 Å
Na ×1 at 0.5098 0.7670 0.1209; neighbours 6 O at 2.31–2.57 Å
Na ×1 at 0.5063 0.2321 0.3868; neighbours 6 O at 2.24–2.55 Å
Li ×1 at 0.2806 0.8789 0.3797; neighbours 4 O at 1.91–2.31 Å
Li ×1 at 0.4459 0.7001 0.6125; neighbours 4 O at 1.93–2.11 Å
Li ×1 at 0.0606 0.7043 0.1240; neighbours 4 O at 1.97–2.03 Å
Li ×1 at 0.5529 0.2951 0.8700; neighbours 5 O at 1.97–2.41 Å
Li ×1 at 0.9529 0.2914 0.8933; neighbours 4 O at 1.98–2.05 Å
Li ×1 at 0.9394 0.2977 0.3827; neighbours 4 O at 1.89–2.04 Å
Li ×1 at 0.8620 0.0961 0.6421; neighbours 4 O at 1.94–2.12 Å
Li ×1 at 0.8299 0.0917 0.1203; neighbours 4 O at 1.99–2.11 Å
Mn ×1 at 0.7711 0.6586 0.8946; neighbours 5 O at 2.08–2.15 Å
Mn ×1 at 0.7352 0.6441 0.3855; neighbours 5 O at 2.09–2.18 Å
Mn ×1 at 0.2143 0.3442 0.6146; neighbours 5 O at 2.09–2.18 Å
Mn ×1 at 0.2486 0.3421 0.1029; neighbours 6 O at 2.10–2.59 Å
P ×1 at 0.2540 0.5722 0.8538; neighbours 4 O at 1.52–1.55 Å
P ×1 at 0.2335 0.5732 0.3564; neighbours 4 O at 1.53 Å
P ×1 at 0.7276 0.4188 0.6489; neighbours 4 O at 1.52–1.55 Å
P ×1 at 0.7465 0.4245 0.1356; neighbours 4 O at 1.52–1.55 Å
C ×1 at 0.7490 0.9824 0.8725; neighbours 3 O at 1.27–1.30 Å
C ×1 at 0.7932 0.9696 0.3689; neighbours 3 O at 1.28 Å
C ×1 at 0.2640 0.0221 0.6119; neighbours 3 O at 1.27–1.31 Å
C ×1 at 0.2154 0.0319 0.1509; neighbours 3 O at 1.27 Å
O ×1 at 0.3067 0.8880 0.6524; neighbours 1 C at 1.28 Å, 1 Li at 1.93 Å, 2 Na at 2.27–2.33 Å
O ×1 at 0.2254 0.8916 0.1901; neighbours 1 C at 1.29 Å, 2 Li at 1.93–1.99 Å, 1 Na at 2.31 Å
O ×1 at 0.6783 0.9505 0.9869; neighbours 1 C at 1.27 Å, 1 Li at 2.00 Å, 1 Na at 2.35 Å
O ×1 at 0.8245 0.9460 0.4929; neighbours 1 C at 1.28 Å, 1 Li at 1.94 Å, 1 Na at 2.41 Å
O ×1 at 0.8232 0.8739 0.7970; neighbours 1 C at 1.30 Å, 1 Mn at 2.14 Å, 2 Na at 2.35–2.63 Å
O ×1 at 0.7327 0.8555 0.2888; neighbours 1 C at 1.29 Å, 1 Mn at 2.09 Å, 1 Na at 2.31 Å
O ×1 at 0.0925 0.6683 0.9234; neighbours 1 P at 1.54 Å, 1 Li at 2.03 Å, 1 Mn at 2.15 Å, 1 Na at 2.37 Å
O ×1 at 0.4574 0.6509 0.8939; neighbours 1 P at 1.52 Å, 1 Mn at 2.08 Å, 2 Na at 2.46–2.96 Å
O ×1 at 0.0533 0.6693 0.3964; neighbours 1 P at 1.53 Å, 1 Mn at 2.11 Å, 1 Li at 2.31 Å, 1 Na at 2.35 Å
O ×1 at 0.4187 0.6688 0.4142; neighbours 1 P at 1.54 Å, 2 Li at 1.99–2.10 Å, 1 Mn at 2.14 Å
O ×1 at 0.2254 0.5731 0.7000; neighbours 1 P at 1.55 Å, 1 Li at 2.01 Å, 1 Mn at 2.11 Å, 1 Na at 2.41 Å
O ×1 at 0.7182 0.5837 0.5948; neighbours 1 P at 1.54 Å, 1 Li at 2.11 Å, 1 Mn at 2.18 Å, 1 Na at 2.30 Å
O ×1 at 0.2495 0.5618 0.2025; neighbours 1 P at 1.54 Å, 1 Li at 1.97 Å, 1 Mn at 2.10 Å, 1 Na at 2.57 Å
O ×1 at 0.7828 0.5971 0.1012; neighbours 1 P at 1.54 Å, 1 Li at 2.03 Å, 1 Mn at 2.15 Å, 1 Na at 2.38 Å
O ×1 at 0.2349 0.3985 0.8914; neighbours 1 P at 1.55 Å, 2 Li at 2.05–2.34 Å, 1 Mn at 2.19 Å
O ×1 at 0.7801 0.4356 0.8002; neighbours 1 P at 1.55 Å, 2 Li at 1.98–2.03 Å, 1 Mn at 2.11 Å
O ×1 at 0.2164 0.4075 0.4087; neighbours 1 P at 1.53 Å, 1 Li at 2.04 Å, 1 Mn at 2.15 Å, 1 Na at 2.50 Å
O ×1 at 0.7271 0.4211 0.2898; neighbours 1 P at 1.55 Å, 1 Li at 2.04 Å, 1 Mn at 2.11 Å, 1 Na at 2.37 Å
O ×1 at 0.5263 0.3271 0.6318; neighbours 1 P at 1.52 Å, 1 Mn at 2.09 Å, 1 Li at 2.41 Å, 1 Na at 2.55 Å
O ×1 at 0.8897 0.3237 0.5781; neighbours 1 P at 1.54 Å, 2 Li at 1.99–2.08 Å, 1 Mn at 2.18 Å
O ×1 at 0.5601 0.3523 0.0628; neighbours 1 P at 1.52 Å, 1 Li at 1.97 Å, 1 Mn at 2.11 Å
O ×1 at 0.9236 0.3262 0.0909; neighbours 1 P at 1.54 Å, 2 Li at 2.00–2.11 Å, 1 Mn at 2.16 Å
O ×1 at 0.1730 0.1163 0.6946; neighbours 1 C at 1.31 Å, 1 Li at 2.12 Å, 1 Mn at 2.15 Å, 1 Na at 2.45 Å
O ×1 at 0.3048 0.1456 0.2160; neighbours 1 C at 1.27 Å, 1 Mn at 2.11 Å, 1 Na at 2.24 Å
O ×1 at 0.2989 0.0626 0.4933; neighbours 1 C at 1.27 Å, 1 Li at 1.91 Å, 1 Na at 2.26 Å
O ×1 at 0.1139 0.0600 0.0447; neighbours 1 C at 1.29 Å, 1 Li at 2.06 Å, 1 Na at 2.20 Å, 1 Mn at 2.59 Å
O ×1 at 0.7523 0.1222 0.8295; neighbours 1 C at 1.29 Å, 3 Li at 2.01–2.07 Å
O ×1 at 0.8177 0.1053 0.3196; neighbours 1 C at 1.29 Å, 2 Li at 1.89–1.99 Å, 1 Na at 2.47 Å
Volume 142.0 Å³ per formula unit, formation energy -2901 kJ/mol

TbPt
Space group Pnma (No. 62), 8 atoms in the conventional cell
Cell: a = 7.012 Å, b = 4.456 Å, c = 5.568 Å
Tb ×4 at 0.1817 0.7500 0.8595; neighbours 7 Pt at 2.88–3.02 Å, 10 Tb at 3.69–4.46 Å
Pt ×4 at 0.0427 0.7500 0.3467; neighbours 2 Pt at 2.87 Å, 7 Tb at 2.88–3.02 Å
Volume 43.5 Å³ per formula unit, formation energy -233 kJ/mol

HoClO2
Space group P-1 (No. 2), 8 atoms in the conventional cell
Cell: a = 3.538 Å, b = 6.223 Å, c = 6.318 Å, α = 69.71 °, β = 80.41 °, γ = 78.34 °
Ho ×2 at 0.2415 0.1903 0.6644; neighbours 6 O at 2.26–2.53 Å, 3 Cl at 2.68–2.82 Å
Cl ×2 at 0.3453 0.7638 0.0183; neighbours 3 Ho at 2.68–2.82 Å
O ×2 at 0.3323 0.5731 0.5473; neighbours 1 O at 1.52 Å, 3 Ho at 2.26–2.53 Å
O ×2 at 0.1382 0.0464 0.3954; neighbours 1 O at 1.52 Å, 3 Ho at 2.28–2.44 Å
Volume 63.5 Å³ per formula unit, formation energy -932 kJ/mol

CdNdTiSbO7
Space group P4_122 (No. 91), 44 atoms in the conventional cell
Cell: a = 7.235 Å, c = 10.273 Å
Nd ×4 at 0.5000 0.2395 0.0000; neighbours 8 O at 2.28–2.59 Å
Ti ×4 at 0.2594 0.5000 0.2500; neighbours 6 O at 1.93–1.97 Å
Cd ×4 at 0.0000 0.2377 0.0000; neighbours 6 O at 2.16–2.62 Å
Sb ×4 at 0.7456 0.0000 0.7500; neighbours 6 O at 1.95–1.99 Å
O ×4 at 0.7598 0.2402 0.1250; neighbours 2 Cd at 2.16 Å, 2 Nd at 2.28 Å
O ×8 at 0.0549 0.4464 0.3711; neighbours 1 Sb at 1.96 Å, 1 Ti at 1.97 Å, 1 Nd at 2.50 Å
O ×4 at 0.4534 0.4534 0.3750; neighbours 2 Ti at 1.93 Å, 2 Nd at 2.59 Å
O ×8 at 0.7502 0.7404 0.0724; neighbours 1 Sb at 1.95 Å, 1 Ti at 1.96 Å, 1 Nd at 2.52 Å, 1 Cd at 2.62 Å
O ×4 at 0.9484 0.9484 0.8750; neighbours 2 Sb at 1.99 Å, 2 Cd at 2.48 Å
Volume 134.4 Å³ per formula unit, formation energy -2819 kJ/mol
Same arrangement of atoms: CdGdTiSbO7